Crystal structures of Ba4SrFe5O15 (calculated, ±7 meV/atom)

1) I4/mmm, 301.1 Å³ per formula unit, energy above the lowest 0 meV/atom; a = 5.518 Å, c = 39.558 Å
   Ba: 12 O at 2.76–2.81 Å
   Sr: 12 O at 2.70–2.76 Å
   Fe: 6 O at 1.83–2.17 Å
   O: 2 Fe at 1.83–2.17 Å, 0 to 4 Sr at 2.70–2.76 Å, 0 to 4 Ba at 2.76–2.81 Å
2) P4/mmm, 298.3 Å³ per formula unit, energy above the lowest 2 meV/atom; a = 3.905 Å, c = 19.564 Å
   Ba: 12 O at 2.76–2.80 Å
   Sr: 12 O at 2.68–2.76 Å
   Fe: 6 O at 1.88–2.08 Å
   O: 2 Fe at 1.88–2.08 Å, 0 to 4 Sr at 2.68–2.76 Å, 0 to 4 Ba at 2.76–2.80 Å
3) Fmmm, 301.3 Å³ per formula unit, energy above the lowest 0 meV/atom; a = 7.757 Å, b = 7.876 Å, c = 39.456 Å
   Ba: 12 O at 2.77–2.82 Å
   Sr: 12 O at 2.69–2.76 Å
   Fe: 6 O at 1.84–2.16 Å
   O: 2 Fe at 1.84–2.16 Å, 0 to 4 Sr at 2.69–2.76 Å, 0 to 4 Ba at 2.77–2.82 Å

---

Crystal structures of Ba4SrSn5O15 (±16 kJ/mol)

1) R-3m, 341.2 Å³ per formula unit, relative energy 2.4 kJ/mol; a = 5.781 Å, c = 35.378 Å
   Ba: 12 O at 2.87–2.93 Å
   Sr: 12 O at 2.85–2.89 Å
   Sn: 6 O at 2.04 Å
   O: 2 Sn at 2.04 Å, 2 to 4 Ba at 2.87–2.93 Å, 0 to 2 Sr at 2.85–2.89 Å
2) P4/mmm, 341.2 Å³ per formula unit, relative energy 0.0 kJ/mol; a = 4.087 Å, c = 20.431 Å
   Ba: 12 O at 2.89–2.91 Å
   Sr: 12 O at 2.84–2.89 Å
   Sn: 6 O at 2.00–2.05 Å
   O: 2 Sn at 2.00–2.05 Å, 0 to 4 Sr at 2.84–2.89 Å, 0 to 4 Ba at 2.89–2.91 Å